# Crystal structure (calculated, machine-learned potential, ±3 kJ/mol per atom)

### Fe6O7F5
Space group P1 (No. 1), 18 atoms in the conventional cell
Cell: a = 4.559 Å, b = 5.502 Å, c = 7.574 Å, α = 86.46 °, β = 89.26 °, γ = 88.55 °
Fe ×1; neighbours 3 O at 1.85–1.98 Å, 3 F at 1.98–2.03 Å
Fe ×1; neighbours 4 O at 1.82–1.88 Å, 2 F at 2.21–2.26 Å
Fe ×1; neighbours 3 O at 1.86–2.01 Å, 3 F at 1.95–2.06 Å
Fe ×1; neighbours 3 O at 1.87–1.97 Å, 3 F at 1.96–2.03 Å
Fe ×1; neighbours 4 O at 1.88–2.08 Å, 2 F at 2.09–2.15 Å
Fe ×1; neighbours 4 O at 1.89–2.04 Å, 2 F at 2.05 Å
O ×1; neighbours 3 Fe at 1.86–1.94 Å
O ×1; neighbours 3 Fe at 1.85–1.89 Å
O ×1; neighbours 3 Fe at 1.88–2.01 Å
O ×1; neighbours 3 Fe at 1.92–1.94 Å
O ×1; neighbours 3 Fe at 1.82–2.08 Å
O ×1; neighbours 3 Fe at 1.86–1.98 Å
O ×1; neighbours 3 Fe at 1.84–2.04 Å
F ×1; neighbours 3 Fe at 1.95–2.26 Å
F ×1; neighbours 3 Fe at 1.96–2.21 Å
F ×1; neighbours 3 Fe at 2.00–2.04 Å
F ×1; neighbours 3 Fe at 2.05–2.09 Å
F ×1; neighbours 3 Fe at 2.01–2.15 Å
Volume 189.6 Å³ per formula unit, formation energy -3335 kJ/mol